# Crystal structure (computed, ±0.03 eV per atom)

### SnAs2O7
Space group P2_1/c (No. 14), 40 atoms in the conventional cell
Cell: a = 6.441 Å, b = 9.671 Å, c = 8.894 Å, β = 99.47 °
Sn ×4 at 0.6633 0.9262 0.2564
As ×4 at 0.1103 0.7150 0.2517
As ×4 at 0.4412 0.6862 0.0380
O ×4 at 0.6575 0.6129 0.9738
O ×4 at 0.1238 0.5514 0.3157
O ×4 at 0.1590 0.7142 0.0696
O ×4 at 0.3066 0.8234 0.3425
O ×4 at 0.4920 0.8971 0.7109
O ×4 at 0.8735 0.7285 0.7606
O ×4 at 0.5056 0.6440 0.5648
Volume 136.6 Å³ per formula unit, formation energy -14.48 eV per formula unit


### Sn3As4O16
Space group Pc (No. 7), 46 atoms in the conventional cell
Cell: a = 7.598 Å, b = 5.472 Å, c = 15.316 Å, β = 105.06 °
Sn ×2; neighbours 6 O at 1.92–2.27 Å
Sn ×2; neighbours 6 O at 1.95–2.08 Å
Sn ×2; neighbours 6 O at 1.90–2.44 Å
As ×2; neighbours 4 O at 1.63–1.80 Å
As ×2; neighbours 4 O at 1.60–1.86 Å
As ×2; neighbours 4 O at 1.60–1.80 Å
As ×2; neighbours 4 O at 1.64–1.71 Å
O ×2; neighbours 1 As at 1.64 Å, 1 Sn at 2.04 Å
O ×2; neighbours 1 As at 1.67 Å, 1 Sn at 2.01 Å
O ×2; neighbours 1 As at 1.60 Å
O ×2; neighbours 1 As at 1.71 Å, 2 Sn at 2.06–2.44 Å
O ×2; neighbours 1 As at 1.60 Å
O ×2; neighbours 1 As at 1.66 Å, 1 Sn at 2.05 Å
O ×2; neighbours 2 As at 1.80–1.86 Å, 1 Sn at 2.22 Å
O ×2; neighbours 1 As at 1.65 Å, 1 Sn at 1.98 Å
O ×2; neighbours 1 As at 1.74 Å, 2 Sn at 2.09–2.11 Å
O ×2; neighbours 2 Sn at 1.90–1.95 Å
O ×2; neighbours 2 As at 1.71–1.80 Å
O ×2; neighbours 1 As at 1.67 Å, 1 Sn at 2.02 Å
O ×2; neighbours 1 As at 1.64 Å, 1 Sn at 2.08 Å
O ×2; neighbours 2 Sn at 1.91 Å
O ×2; neighbours 1 As at 1.75 Å, 2 Sn at 2.09–2.27 Å
O ×2; neighbours 1 As at 1.63 Å, 1 Sn at 2.00 Å
Volume 307.5 Å³ per formula unit, formation energy -33.70 eV per formula unit